Bond lengths by coordination number (computed, from a machine-learned potential)

Co(III)–O: neighbours 3; average length, median 1.77 Å; average length, middle 80% 1.77–1.78 Å; crystals 8; example Li4CoO3F. Co(III)–O: neighbours 4; average length, median 1.86 Å; average length, middle 80% 1.83–1.89 Å; crystals 93; example Na3CoO3. Co(III)–O: neighbours 5; average length, median 1.93 Å; average length, middle 80% 1.90–1.98 Å; crystals 32; example Li8CoO5F. Co(III)–O: neighbours 6; average length, median 1.94 Å; average length, middle 80% 1.90–2.02 Å; crystals 155; example AgCoO2.


Polymorphs of LiCoP4O12 (±12 kJ/mol)

A) C2/m, 256.5 Å³ per formula unit, relative energy 69.8 kJ/mol
   Li: 2 O at 1.82 Å
   Co: 6 O at 1.96–2.01 Å
   P: 4 O at 1.46–1.60 Å
   O: 1 to 2 P at 1.46–1.60 Å, 0 to 1 Co at 1.96–2.01 Å, 0 to 1 Li at 1.82 Å

B) C2/c, 203.8 Å³ per formula unit, relative energy 10.0 kJ/mol
   Li: 6 O at 1.90–2.31 Å
   Co: 6 O at 1.94–2.02 Å
   P: 4 O at 1.45–1.61 Å
   O: 1 to 2 P at 1.45–1.61 Å, 0 to 1 Co at 1.94–2.02 Å, 0 to 1 Li at 1.90–2.31 Å

C) P2_1, 215.2 Å³ per formula unit, relative energy 98.8 kJ/mol
   Li: 4 O at 1.84–2.38 Å
   Co: 6 O at 1.93–2.02 Å
   P: 4 O at 1.45–1.61 Å
   O: 1 to 2 P at 1.45–1.61 Å, 0 to 1 Co at 1.93–2.02 Å, 0 to 1 Li at 1.84–2.38 Å

D) Cc, 229.4 Å³ per formula unit, relative energy 32.6 kJ/mol
   Li: 5 O at 1.86–2.42 Å
   Co: 6 O at 1.94–2.04 Å
   P: 4 O at 1.46–1.60 Å
   O: 1 to 2 P at 1.46–1.60 Å, 0 to 1 Co at 1.94–2.04 Å, 0 to 1 Li at 1.86–2.42 Å

E) P1, 228.1 Å³ per formula unit, relative energy 37.2 kJ/mol
   Li: 4 O at 1.82–2.12 Å
   Co: 6 O at 1.92–2.03 Å
   P: 4 O at 1.45–1.61 Å
   O: 1 to 2 P at 1.45–1.61 Å, 0 to 1 Co at 1.92–2.03 Å, 0 to 1 Li at 1.82–2.12 Å

F) Pbcn, 234.9 Å³ per formula unit, relative energy 0.0 kJ/mol
   Li: 4 O at 1.88–2.03 Å
   Co: 6 O at 1.94–2.00 Å
   P: 4 O at 1.46–1.60 Å
   O: 1 to 2 P at 1.46–1.60 Å, 0 to 1 Co at 1.94–2.00 Å, 0 to 1 Li at 1.88–2.03 Å